Relaxed crystal structure (calculated, ±0.05 eV per atom)

EuAgSn
Space group C2/m (No. 12), 12 atoms in the conventional cell
Cell: a = 11.190 Å, b = 4.832 Å, c = 7.790 Å, β = 132.73 °
Eu ×4 at 0.0459 0.5000 0.3020; neighbours 6 Ag at 3.29–3.53 Å, 6 Sn at 3.37–3.56 Å, 6 Eu at 3.86–4.83 Å
Ag ×4 at 0.1644 0.0000 0.7213; neighbours 3 Sn at 2.79–3.01 Å, 1 Ag at 2.87 Å, 6 Eu at 3.29–3.53 Å
Sn ×4 at 0.3349 0.5000 0.8922; neighbours 3 Ag at 2.79–3.01 Å, 1 Sn at 2.84 Å, 6 Eu at 3.37–3.56 Å
Volume 77.4 Å³ per formula unit, formation energy -1.63 eV per formula unit